Relaxed crystal structure (calculated, ±0.03 eV/atom)

### Li2Mn3NbO8
Space group P2_1/c (No. 14), 28 atoms in the conventional cell
Cell: a = 5.952 Å, b = 5.745 Å, c = 10.557 Å, β = 123.33 °
Li ×4 at 0.3900 0.0051 0.6355; neighbours 4 O at 1.92–2.09 Å
Mn ×2 at 0.0000 0.5000 0.5000; neighbours 6 O at 1.91–2.16 Å
Mn ×4 at 0.9957 0.2461 0.7468; neighbours 6 O at 1.92–2.27 Å
Nb ×2 at 0.5000 0.0000 0.0000; neighbours 6 O at 1.93–2.06 Å
O ×4 at 0.8097 0.9961 0.7732; neighbours 3 Mn at 1.92–2.01 Å, 1 Li at 2.09 Å
O ×4 at 0.2771 0.7569 0.0002; neighbours 1 Li at 1.92 Å, 1 Nb at 1.93 Å, 2 Mn at 2.16–2.19 Å
O ×4 at 0.2452 0.2821 0.5040; neighbours 2 Mn at 1.91–2.27 Å, 1 Li at 1.97 Å, 1 Nb at 1.98 Å
O ×4 at 0.2390 0.9990 0.7676; neighbours 2 Mn at 1.95 Å, 1 Li at 2.03 Å, 1 Nb at 2.06 Å
Volume 150.8 Å³ per formula unit, formation energy −2.302 eV/atom